Ba2MgTmRuO6 polymorphs (computed, from a machine-learned potential, ±7 meV/atom)

A) P1, 163.0 Å³ per formula unit, relative energy 200 meV/atom; a = 5.833 Å, b = 5.888 Å, c = 5.967 Å, α = 89.1 °, β = 68.6 °, γ = 60.7 °
   Ba: 9 to 10 O at 2.49–3.30 Å
   Tm: 6 O at 2.14–2.41 Å
   Mg: 4 O at 1.90–2.00 Å
   Ru: 5 O at 1.91–2.28 Å
   O: 0 to 1 Mg at 1.90–2.00 Å, 0 to 1 Ru at 1.91–2.28 Å, 1 Tm at 2.14–2.41 Å, 2 to 4 Ba at 2.49–3.30 Å

B) Immm, 157.6 Å³ per formula unit, relative energy 235 meV/atom; a = 5.815 Å, b = 5.985 Å, c = 9.058 Å
   Ba: 12 O at 2.80–3.43 Å
   Tm: 6 O at 2.13–2.37 Å
   Mg: 4 O at 1.98 Å
   Ru: 6 O at 2.04–2.16 Å
   O: 0 to 1 Mg at 1.98 Å, 1 Ru at 2.04–2.16 Å, 1 Tm at 2.13–2.37 Å, 4 Ba at 2.80–3.43 Å

C) P1, 155.6 Å³ per formula unit, relative energy 0 meV/atom; a = 5.716 Å, b = 5.723 Å, c = 6.363 Å, α = 64.0 °, β = 63.4 °, γ = 60.5 °
   Ba: 9 O at 2.65–3.14 Å
   Tm: 6 O at 2.18–2.24 Å
   Mg: 6 O at 2.11–2.20 Å
   Ru: 6 O at 2.03–2.15 Å
   O: 1 Ru at 2.03–2.15 Å, 1 Tm at 2.18–2.24 Å, 1 Mg at 2.11–2.20 Å, 3 Ba at 2.65–3.14 Å

Ba2MgY2Fe4O10 polymorphs (±12 kJ/mol)

1) Pm, 273.6 Å³ per formula unit, energy above the lowest 22.9 kJ/mol; a = 7.420 Å, b = 3.447 Å, c = 10.847 Å, β = 99.6 °
   Ba: 8 O at 2.58–3.48 Å
   Y: 6 O at 2.24–2.46 Å
   Mg: 4 O at 1.93–1.99 Å
   Fe: 4 O at 1.89–2.16 Å, 0 to 1 Fe at 2.59 Å
   O: 1 to 2 Fe at 1.89–2.16 Å, 0 to 2 Y at 2.24–2.46 Å, 0 to 4 Ba at 2.58–3.48 Å, 0 to 2 Mg at 1.93–1.99 Å
2) P1, 268.2 Å³ per formula unit, energy above the lowest 0.0 kJ/mol; a = 3.746 Å, b = 8.214 Å, c = 8.859 Å, α = 79.8 °, β = 89.5 °, γ = 88.6 °
   Ba: 8 to 9 O at 2.68–3.53 Å
   Y: 7 to 8 O at 2.21–3.10 Å
   Mg: 4 O at 1.92–2.11 Å
   Fe: 3 to 5 O at 1.87–2.17 Å
   O: 1 to 2 Fe at 1.87–2.17 Å, 0 to 2 Y at 2.21–3.10 Å, 0 to 4 Ba at 2.68–3.53 Å, 0 to 2 Mg at 1.92–2.11 Å
3) Cm, 268.4 Å³ per formula unit, energy above the lowest 8.2 kJ/mol; a = 18.461 Å, b = 4.061 Å, c = 7.362 Å, β = 103.5 °
   Ba: 9 O at 2.68–3.52 Å
   Y: 6 to 8 O at 2.18–2.65 Å
   Mg: 5 O at 1.99–2.15 Å
   Fe: 4 to 5 O at 1.90–2.16 Å
   O: 1 to 2 Fe at 1.90–2.16 Å, 0 to 2 Y at 2.18–2.65 Å, 0 to 4 Ba at 2.68–3.52 Å, 0 to 2 Mg at 1.99–2.15 Å
4) Pmm2, 280.1 Å³ per formula unit, energy above the lowest 60.3 kJ/mol; a = 3.741 Å, b = 7.321 Å, c = 10.226 Å
   Ba: 6 to 10 O at 2.67–3.57 Å
   Y: 6 O at 2.18–2.48 Å
   Mg: 4 O at 1.91–2.03 Å
   Fe: 3 to 4 O at 1.85–2.18 Å
   O: 0 to 2 Fe at 1.85–2.18 Å, 0 to 2 Y at 2.18–2.48 Å, 0 to 4 Ba at 2.67–3.57 Å, 0 to 2 Mg at 1.91–2.03 Å
5) P1, 267.3 Å³ per formula unit, energy above the lowest 98.1 kJ/mol; a = 3.880 Å, b = 7.502 Å, c = 9.381 Å, α = 89.9 °, β = 78.3 °, γ = 89.7 °
   Ba: 7 to 12 O at 2.58–3.42 Å
   Y: 6 to 8 O at 2.17–2.48 Å
   Mg: 4 O at 1.98–2.12 Å
   Fe: 4 to 5 O at 1.91–2.15 Å
   O: 0 to 1 Mg at 1.98–2.12 Å, 1 to 2 Fe at 1.91–2.15 Å, 0 to 2 Y at 2.17–2.48 Å, 1 to 4 Ba at 2.58–3.42 Å

Ba2MgYBiO6 polymorphs (±1.7 kcal/mol)

1) P1, 207.8 Å³ per formula unit, energy above the lowest 15.3 kcal/mol
   Ba: 6 to 7 O at 2.51–3.43 Å
   Y: 6 O at 2.13–2.96 Å
   Mg: 4 O at 1.93–2.04 Å
   Bi: 4 O at 2.08–2.81 Å
   O: 0 to 1 Mg at 1.93–2.04 Å, 1 Y at 2.13–2.96 Å, 2 to 3 Ba at 2.51–3.43 Å, 0 to 1 Bi at 2.08–2.81 Å
2) P1, 189.5 Å³ per formula unit, energy above the lowest 0.0 kcal/mol
   Ba: 7 to 8 O at 2.52–3.46 Å
   Y: 6 O at 2.17–2.41 Å
   Mg: 4 O at 1.93–2.04 Å
   Bi: 3 O at 2.05–2.10 Å
   O: 0 to 1 Bi at 2.05–2.10 Å, 1 Y at 2.17–2.41 Å, 2 to 3 Ba at 2.52–3.46 Å, 0 to 1 Mg at 1.93–2.04 Å
3) Immm, 187.5 Å³ per formula unit, energy above the lowest 78.6 kcal/mol
   Ba: 12 O at 3.02–3.60 Å
   Y: 6 O at 2.16–2.37 Å
   Mg: 4 O at 2.03 Å
   Bi: 6 O at 2.25–2.48 Å
   O: 0 to 1 Mg at 2.03 Å, 1 Y at 2.16–2.37 Å, 1 Bi at 2.25–2.48 Å, 4 Ba at 3.02–3.60 Å